## Crystal structure (calculated, machine-learned potential, ±0.05 eV per atom)

Mg149Ga
Space group P-6m2 (No. 187), 150 atoms in the conventional cell
Cell: a = 15.875 Å, c = 15.546 Å
Mg ×6 at 0.5313 0.6676 0.5000
Mg ×3 at 0.7327 0.8663 0.5000
Mg ×3 at 0.9334 0.8667 0.5000
Mg ×3 at 0.5326 0.0651 0.5000
Mg ×6 at 0.7331 0.0664 0.5000
Mg ×3 at 0.5332 0.2666 0.5000
Mg ×6 at 0.3991 0.7981 0.6644
Mg ×12 at 0.5993 0.9989 0.6662
Mg ×12 at 1.0000 0.8000 0.6666
Mg ×2 at 0.0000 0.0000 0.6667
Mg ×6 at 0.8000 0.2000 0.6665
Mg ×6 at 0.5998 0.1996 0.6664
Mg ×6 at 0.1998 0.8002 0.6669
Mg ×2 at 0.3333 0.6667 0.8323
Mg ×12 at 0.5330 0.6665 0.8330
Mg ×6 at 0.5332 0.0664 0.8330
Mg ×12 at 0.9334 0.6666 0.8332
Mg ×6 at 0.9333 0.8667 0.8333
Mg ×6 at 0.1334 0.8666 0.8334
Mg ×6 at 0.5334 0.2667 0.8332
Mg ×3 at 0.3999 0.7998 0.0000
Mg ×3 at 0.2000 0.8000 0.0000
Mg ×6 at 0.7999 0.7999 0.0000
Mg ×6 at 0.4000 1.0000 0.0000
Mg ×1 at 0.0000 0.0000 0.0000
Mg ×3 at 0.6000 0.1999 0.0000
Mg ×3 at 0.4000 0.2000 0.0000
Ga ×1 at 0.3333 0.6667 0.5000
Volume 3393.1 Å³ per formula unit, formation energy -0.17 eV per formula unit
Same arrangement of atoms: Mg149Sc, Mg149Ru, Mg149Zr, Mg149V


## Crystal structure (±0.03 eV per atom)

SrAs2S4
Space group P1 (No. 1), 7 atoms in the conventional cell
Cell: a = 5.666 Å, b = 5.773 Å, c = 5.785 Å, α = 102.55 °, β = 94.32 °, γ = 100.55 °
Sr ×1 at 0.2358 0.7826 0.5585
As ×1 at 0.5603 0.5295 0.9576
As ×1 at 0.7628 0.2502 0.4092
S ×1 at 0.7518 0.8801 0.4573
S ×1 at 0.1928 0.5814 0.0189
S ×1 at 0.4147 0.3172 0.5654
S ×1 at 0.5817 0.1590 0.0331
Volume 180.3 Å³ per formula unit, formation energy -5.53 eV per formula unit